## Crystal structure (computed, machine-learned potential, ±0.03 eV per atom)

### LiMn2S3O12
Space group P-1 (No. 2), 36 atoms in the conventional cell
Cell: a = 8.442 Å, b = 8.506 Å, c = 8.546 Å, α = 118.86 °, β = 90.05 °, γ = 118.83 °
Li ×1 at 0.0000 0.0000 0.0000
Li ×1 at 0.5000 0.0000 0.5000
Mn ×2 at 0.9325 0.2821 0.6378
Mn ×2 at 0.5637 0.7083 0.8546
S ×2 at 0.7453 0.7995 0.5563
S ×2 at 0.2569 0.7990 0.7502
S ×2 at 0.2547 0.5007 0.0469
O ×2 at 0.7483 0.8151 0.7397
O ×2 at 0.2528 0.3328 0.0642
O ×2 at 0.9070 0.4132 0.3154
O ×2 at 0.5667 0.1746 0.1764
O ×2 at 0.7178 0.9627 0.5704
O ×2 at 0.2829 0.8338 0.5974
O ×2 at 0.2335 0.9618 0.9009
O ×2 at 0.4092 0.4122 0.5964
O ×2 at 0.0813 0.3870 0.9022
O ×2 at 0.0696 0.1568 0.4624
O ×2 at 0.4238 0.6058 0.9964
O ×2 at 0.2701 0.6653 0.2284
Volume 224.2 Å³ per formula unit, formation energy -32.78 eV per formula unit